## Relaxed crystal structures (calculated, ±0.03 eV per atom)

MoW3Te2Se2S4
Space group P3m1 (No. 156), 12 atoms in the conventional cell
Cell: a = 3.268 Å, c = 35.145 Å
Te ×1 at 0.6667 0.3333 0.3378
Te ×1 at 0.6667 0.3333 0.2293
Mo ×1 at 0.6667 0.3333 0.0952
W ×1 at 0.6667 0.3333 0.4725
W ×1 at 0.0000 0.0000 0.2836
W ×1 at 0.0000 0.0000 0.6516
Se ×1 at 0.6667 0.3333 0.6992
Se ×1 at 0.6667 0.3333 0.6040
S ×1 at 0.0000 0.0000 0.0518
S ×1 at 0.0000 0.0000 0.4290
S ×1 at 0.0000 0.0000 0.1387
S ×1 at 0.0000 0.0000 0.5161
Volume 325.0 Å³ per formula unit, formation energy -6.96 eV per formula unit

---

MoW3Te4Se2S2
Space group P3m1 (No. 156), 12 atoms in the conventional cell
Cell: a = 3.353 Å, c = 36.189 Å
Te ×1 at 0.6667 0.3333 0.3321
Te ×1 at 0.6667 0.3333 0.7075
Te ×1 at 0.6667 0.3333 0.2290
Te ×1 at 0.6667 0.3333 0.6041
Mo ×1 at 0.0000 0.0000 0.2806
W ×1 at 0.6667 0.3333 0.0985
W ×1 at 0.6667 0.3333 0.4680
W ×1 at 0.0000 0.0000 0.6559
Se ×1 at 0.0000 0.0000 0.4225
Se ×1 at 0.0000 0.0000 0.5135
S ×1 at 0.0000 0.0000 0.0570
S ×1 at 0.0000 0.0000 0.1402
Volume 352.4 Å³ per formula unit, formation energy -5.02 eV per formula unit

---

Mo3WTe4Se2S2
Space group P3m1 (No. 156), 12 atoms in the conventional cell
Cell: a = 3.356 Å, c = 36.733 Å
Te ×1 at 0.3333 0.6667 0.3278
Te ×1 at 0.6667 0.3333 0.4207
Te ×1 at 0.6667 0.3333 0.5222
Te ×1 at 0.3333 0.6667 0.2259
Mo ×1 at 0.3333 0.6667 0.0992
Mo ×1 at 0.3333 0.6667 0.4715
Mo ×1 at 0.6667 0.3333 0.6554
W ×1 at 0.6667 0.3333 0.2769
Se ×1 at 0.3333 0.6667 0.7000
Se ×1 at 0.3333 0.6667 0.6107
S ×1 at 0.6667 0.3333 0.0583
S ×1 at 0.6667 0.3333 0.1401
Volume 358.3 Å³ per formula unit, formation energy -5.64 eV per formula unit